Crystal structures of Sr2N (computed, from a machine-learned potential, ±1.9 kJ/mol)

1) R-3m, 88.1 Å³ per formula unit, relative energy 0.0 kJ/mol; a = 3.835 Å, c = 20.758 Å
   Sr (0.000, 0.000, 0.268): 3 N at 2.60 Å
   N (0.000, 0.000, 0.000): 6 Sr at 2.60 Å

2) C2/m, 88.6 Å³ per formula unit, relative energy 0.7 kJ/mol; a = 6.640 Å, b = 3.835 Å, c = 6.958 Å, β = 90.2 °
   Sr (0.167, 0.500, 0.195): 3 N at 2.60 Å
   N (0.000, 0.000, 0.000): 6 Sr at 2.60 Å

Crystal structures of Sr2MnN2 (±3 kJ/mol)

1) P2_1, 100.1 Å³ per formula unit, relative energy 41.6 kJ/mol; a = 8.736 Å, b = 16.313 Å, c = 11.465 Å, β = 101.5 °
   Sr: 3 to 7 N at 2.40–3.29 Å
   Mn: 1 to 4 N at 1.72–2.05 Å, 0 to 2 Mn at 2.42–2.71 Å
   N: 1 to 2 Mn at 1.72–2.05 Å, 3 to 6 Sr at 2.40–3.29 Å
2) Cmce, 94.7 Å³ per formula unit, relative energy 0.0 kJ/mol; a = 5.361 Å, b = 11.468 Å, c = 12.318 Å
   Sr: 5 N at 2.54–2.85 Å
   Mn: 2 N at 1.79–1.81 Å
   N: 1 Mn at 1.79–1.81 Å, 5 Sr at 2.54–2.85 Å

Reactions of solids, 0 K

Sr3N2 + 2 LuI3 -> 3 SrI2 + 2 LuN   -1075 ± 40 kJ/mol
3 RbBr + LaF3 -> 3 RbF + LaBr3   333 ± 7 kJ/mol
3 Na2S + Y2O3 -> 3 Na2O + Y2S3   622 ± 30 kJ/mol
ScF3 + LaCl3 -> ScCl3 + LaF3   53 ± 6 kJ/mol
Li2Se + 2 NaBr -> 2 LiBr + Na2Se   74 ± 20 kJ/mol
2 ZnO + HfI4 -> 2 ZnI2 + HfO2   -356 ± 14 kJ/mol
3 CdCl2 + Lu2S3 -> 3 CdS + 2 LuCl3   -59 ± 30 kJ/mol
2 Al2Te3 + 3 ZrCl4 -> 4 AlCl3 + 3 ZrTe2   -223 ± 70 kJ/mol